Relaxed crystal structure (computed, ±0.9 kcal/mol per atom)

### Cs4K3U3Si4O20F
Space group Cmc2_1 (No. 36), 140 atoms in the conventional cell
Cell: a = 7.785 Å, b = 22.258 Å, c = 14.053 Å
Cs ×8 at 0.2536 0.0383 0.3319; neighbours 1 F at 2.89 Å, 9 O at 3.05–3.70 Å
Cs ×8 at 0.2554 0.2132 0.2167; neighbours 1 F at 2.90 Å, 9 O at 3.07–3.83 Å
K ×4 at 0.5000 0.1190 0.7693; neighbours 7 O at 2.57–2.97 Å
K ×4 at 0.0000 0.1672 0.4759; neighbours 7 O at 2.75–2.90 Å, 1 F at 3.00 Å
K ×4 at 0.5000 0.4142 0.5648; neighbours 6 O at 2.68–3.05 Å, 1 F at 3.06 Å
U ×4 at 0.5000 0.3746 0.2799; neighbours 6 O at 1.84–2.24 Å
U ×4 at 0.5000 0.1747 0.5050; neighbours 6 O at 1.84–2.25 Å
U ×4 at 0.5000 0.0741 0.0529; neighbours 6 O at 1.84–2.25 Å
Si ×8 at 0.2995 0.1983 0.9462; neighbours 4 O at 1.61–1.66 Å
Si ×8 at 0.2016 0.0545 0.5921; neighbours 4 O at 1.62–1.66 Å
O ×8 at 0.2872 0.2406 0.4850; neighbours 1 Si at 1.61 Å, 1 U at 2.23 Å, 1 K at 2.77 Å, 2 Cs at 3.43–3.83 Å
O ×8 at 0.2909 0.3237 0.3488; neighbours 1 Si at 1.61 Å, 1 U at 2.21 Å, 1 K at 2.83 Å, 1 Cs at 3.09 Å
O ×8 at 0.3039 0.1467 0.0274; neighbours 1 Si at 1.62 Å, 1 U at 2.25 Å, 1 K at 2.78 Å, 1 Cs at 3.07 Å
O ×4 at 0.0000 0.2850 0.4162; neighbours 2 Si at 1.66 Å, 2 K at 2.75–2.97 Å, 2 Cs at 3.79 Å
O ×8 at 0.2836 0.0116 0.0781; neighbours 1 Si at 1.62 Å, 1 U at 2.21 Å, 1 K at 2.76 Å, 2 Cs at 3.62–3.64 Å
O ×4 at 0.0000 0.0511 0.5533; neighbours 2 Si at 1.66 Å, 2 K at 2.80–3.05 Å, 2 Cs at 3.70 Å
O ×8 at 0.3003 0.4289 0.2042; neighbours 1 Si at 1.62 Å, 1 U at 2.24 Å, 1 K at 2.73 Å, 1 Cs at 3.05 Å
O ×8 at 0.2971 0.1043 0.5272; neighbours 1 Si at 1.62 Å, 1 U at 2.25 Å, 1 K at 2.80 Å, 1 Cs at 3.13 Å
O ×4 at 0.5000 0.3202 0.1810; neighbours 1 U at 1.84 Å, 1 K at 2.90 Å, 2 Cs at 3.09 Å
O ×4 at 0.5000 0.4311 0.3757; neighbours 1 U at 1.84 Å, 1 K at 2.68 Å, 2 Cs at 3.16 Å
O ×4 at 0.5000 0.1948 0.6316; neighbours 1 U at 1.84 Å, 1 K at 2.57 Å, 2 Cs at 3.09 Å
O ×4 at 0.5000 0.1566 0.3774; neighbours 1 U at 1.84 Å, 4 Cs at 3.21–3.32 Å
O ×4 at 0.5000 0.0945 0.1799; neighbours 1 U at 1.84 Å, 4 Cs at 3.13–3.30 Å
O ×4 at 0.5000 0.0539 0.9258; neighbours 1 U at 1.84 Å, 1 K at 2.63 Å, 2 Cs at 3.10 Å
F ×4 at 0.0000 0.1254 0.2733; neighbours 4 Cs at 2.89 Å, 2 K at 3.00–3.06 Å
Volume 608.7 Å³ per formula unit, formation energy -2464 kcal/mol

Relaxed crystal structures (±0.03 eV/atom)

Cs2KZrOF5
Space group I4mm (No. 107), 20 atoms in the conventional cell
Cell: a = 6.503 Å, c = 9.283 Å
Cs ×4; neighbours 10 F at 3.19–3.37 Å, 2 O at 3.27 Å
K ×2; neighbours 5 F at 2.55–2.60 Å, 1 O at 2.63 Å
Zr ×2; neighbours 1 O at 1.85 Å, 5 F at 2.06–2.20 Å
O ×2; neighbours 1 Zr at 1.85 Å, 1 K at 2.63 Å, 4 Cs at 3.27 Å
F ×8; neighbours 1 Zr at 2.06 Å, 1 K at 2.55 Å, 4 Cs at 3.19–3.37 Å
F ×2; neighbours 1 Zr at 2.20 Å, 1 K at 2.60 Å, 4 Cs at 3.26 Å
Volume 196.3 Å³ per formula unit, formation energy -3.386 eV/atom
Same arrangement of atoms: Cs2TlZrOF5, Rb2KZrOF5, Cs2RbZrOF5

---

Cs2KPbF6
Space group Fm-3m (No. 225), 40 atoms in the conventional cell
Cell: a = 9.432 Å
Cs ×8; neighbours 12 F at 3.34 Å
K ×4; neighbours 6 F at 2.51 Å
Pb ×4; neighbours 6 F at 2.20 Å
F ×24; neighbours 1 Pb at 2.20 Å, 1 K at 2.51 Å, 4 Cs at 3.34 Å
Volume 209.8 Å³ per formula unit, formation energy -2.604 eV/atom
Same arrangement of atoms: Cs2KVF6, Rb2TlScI6, Cs2RbSbF6, Ba2CaBiO6

---

CsK2PdF6
Space group I4/mmm (No. 139), 20 atoms in the conventional cell
Cell: a = 6.531 Å, c = 9.713 Å
Cs ×2; neighbours 6 F at 2.69–2.71 Å
K ×4; neighbours 12 F at 3.28–3.37 Å
Pd ×2; neighbours 6 F at 1.93–2.15 Å
F ×8; neighbours 1 Pd at 1.93 Å, 1 Cs at 2.69 Å, 4 K at 3.37 Å
F ×4; neighbours 1 Pd at 2.15 Å, 1 Cs at 2.71 Å, 4 K at 3.28 Å
Volume 207.1 Å³ per formula unit, formation energy -2.244 eV/atom
Same arrangement of atoms: K2TlMnF6, Rb2NaNiF6, RbK2RuF6, Rb2AgRuF6